## Relaxed crystal structures (computed, ±0.7 kcal/mol per atom)

### SiC2N6F6
Space group P1 (No. 1), 15 atoms in the conventional cell
Cell: a = 5.646 Å, b = 6.943 Å, c = 7.233 Å, α = 106.01 °, β = 107.86 °, γ = 98.30 °
Si ×1 at 0.5376 0.1403 0.1115; neighbours 5 F at 1.60–1.68 Å
C ×1 at 0.9766 0.6871 0.9394; neighbours 1 N at 1.16 Å, 1 F at 1.25 Å
C ×1 at 0.8935 0.1265 0.6296; neighbours 2 N at 1.16–1.33 Å
N ×1 at 0.1994 0.6330 0.4820; neighbours 1 N at 1.10 Å
N ×1 at 0.3052 0.2994 0.6393; neighbours 1 N at 1.10 Å
N ×1 at 0.9413 0.5485 0.7936; neighbours 1 C at 1.16 Å
N ×1 at 0.1179 0.2218 0.6341; neighbours 1 N at 1.10 Å, 1 C at 1.33 Å
N ×1 at 0.7031 0.0374 0.6283; neighbours 1 C at 1.16 Å
N ×1 at 0.1311 0.7741 0.4898; neighbours 1 N at 1.10 Å
F ×1 at 0.8303 0.1800 0.2841; neighbours 1 Si at 1.67 Å
F ×1 at 0.2454 0.1002 0.9344; neighbours 1 Si at 1.68 Å
F ×1 at 0.0156 0.8357 0.0985; neighbours 1 C at 1.25 Å
F ×1 at 0.6473 0.3098 0.0258; neighbours 1 Si at 1.61 Å
F ×1 at 0.5272 0.8998 0.0162; neighbours 1 Si at 1.61 Å
F ×1 at 0.4284 0.2063 0.2933; neighbours 1 Si at 1.60 Å
Volume 251.2 Å³ per formula unit, formation energy -344 kcal/mol

---

### MgNiFeV4O12
Space group P1 (No. 1), 19 atoms in the conventional cell
Cell: a = 5.625 Å, b = 6.764 Å, c = 6.766 Å, α = 79.77 °, β = 74.07 °, γ = 72.49 °
Mg ×1 at 0.2006 0.2966 0.7334; neighbours 5 O at 2.01–2.21 Å
V ×1 at 0.7366 0.6281 0.7901; neighbours 4 O at 1.68–1.79 Å
V ×1 at 0.1984 0.8434 0.5915; neighbours 5 O at 1.64–2.11 Å
V ×1 at 0.7600 0.1808 0.3925; neighbours 4 O at 1.68–1.77 Å
V ×1 at 0.2583 0.3838 0.1978; neighbours 4 O at 1.63–1.97 Å
Fe ×1 at 0.7513 0.0759 0.9193; neighbours 6 O at 2.06–2.14 Å
Ni ×1 at 0.2582 0.9282 0.0684; neighbours 6 O at 2.00–2.12 Å
O ×1 at 0.6391 0.8038 0.9697; neighbours 1 V at 1.72 Å, 1 Ni at 2.02 Å, 1 Fe at 2.06 Å
O ×1 at 0.7902 0.3754 0.8968; neighbours 1 V at 1.70 Å, 1 Fe at 2.08 Å, 1 Mg at 2.21 Å
O ×1 at 0.1530 0.0074 0.7971; neighbours 1 V at 1.85 Å, 1 Mg at 2.01 Å, 1 Ni at 2.02 Å, 1 Fe at 2.12 Å
O ×1 at 0.5230 0.6689 0.6465; neighbours 2 V at 1.68–1.95 Å
O ×1 at 0.8135 0.0131 0.6082; neighbours 2 V at 1.72–2.11 Å, 1 Fe at 2.13 Å
O ×1 at 0.0642 0.6073 0.6568; neighbours 2 V at 1.79–1.90 Å, 1 Mg at 2.03 Å
O ×1 at 0.9361 0.3564 0.3599; neighbours 2 V at 1.71–1.89 Å
O ×1 at 0.3037 0.9302 0.3507; neighbours 1 V at 1.64 Å, 1 Ni at 2.00 Å
O ×1 at 0.4263 0.2966 0.4302; neighbours 2 V at 1.77–1.97 Å, 1 Mg at 2.09 Å
O ×1 at 0.8686 0.0393 0.1900; neighbours 1 V at 1.68 Å, 1 Fe at 2.06 Å, 1 Ni at 2.07 Å
O ×1 at 0.2224 0.6321 0.1244; neighbours 1 V at 1.63 Å, 1 Ni at 2.03 Å
O ×1 at 0.3464 0.2196 0.9899; neighbours 1 V at 1.82 Å, 1 Mg at 2.04 Å, 1 Ni at 2.12 Å, 1 Fe at 2.14 Å
Volume 234.8 Å³ per formula unit, formation energy -979 kcal/mol